## Relaxed crystal structure (calculated, ±0.03 eV/atom)

RhP3O9
Space group Cc (No. 9), 156 atoms in the conventional cell
Cell: a = 12.965 Å, b = 19.005 Å, c = 9.269 Å, β = 127.14 °
P ×4 at 0.5005 0.8138 0.2557; neighbours 4 O at 1.48–1.60 Å
P ×4 at 0.1184 0.5320 0.1853; neighbours 4 O at 1.49–1.58 Å
P ×4 at 0.5983 0.6381 0.6564; neighbours 4 O at 1.49–1.57 Å
P ×4 at 0.1022 0.8034 0.6566; neighbours 4 O at 1.48–1.58 Å
P ×4 at 0.3764 0.6359 0.8067; neighbours 4 O at 1.48–1.58 Å
P ×4 at 0.5170 0.5186 0.7759; neighbours 4 O at 1.48–1.58 Å
P ×4 at 0.4727 0.8544 0.7098; neighbours 4 O at 1.48–1.59 Å
P ×4 at 0.8729 0.8042 0.8006; neighbours 4 O at 1.49–1.58 Å
P ×4 at 0.3945 0.9749 0.8386; neighbours 4 O at 1.48–1.58 Å
Rh ×4 at 0.7282 0.7562 0.9671; neighbours 6 O at 1.98–2.01 Å
Rh ×4 at 0.2528 0.9112 0.0049; neighbours 6 O at 1.97–2.02 Å
Rh ×4 at 0.2503 0.5797 0.0003; neighbours 6 O at 1.99–2.02 Å
O ×4 at 0.5822 0.8231 0.8845; neighbours 1 P at 1.49 Å, 1 Rh at 2.01 Å
O ×4 at 0.2546 0.7077 0.2889; neighbours 1 P at 1.49 Å, 1 Rh at 2.00 Å
O ×4 at 0.7094 0.7079 0.1425; neighbours 1 P at 1.49 Å, 1 Rh at 2.01 Å
O ×4 at 0.6002 0.6889 0.7800; neighbours 1 P at 1.49 Å, 1 Rh at 1.98 Å
O ×4 at 0.5858 0.8674 0.3934; neighbours 1 P at 1.48 Å, 1 Rh at 2.00 Å
O ×4 at 0.9714 0.9270 0.3556; neighbours 2 P at 1.57 Å
O ×4 at 0.8414 0.8333 0.1354; neighbours 1 P at 1.48 Å, 1 Rh at 1.99 Å
O ×4 at 0.9665 0.8101 0.4653; neighbours 2 P at 1.58 Å
O ×4 at 0.4654 0.6440 0.4619; neighbours 2 P at 1.57 Å
O ×4 at 0.5870 0.7678 0.2275; neighbours 2 P at 1.56 Å
O ×4 at 0.8479 0.8330 0.6325; neighbours 1 P at 1.49 Å, 1 Rh at 1.99 Å
O ×4 at 0.5855 0.5622 0.7106; neighbours 2 P at 1.57 Å
O ×4 at 0.8984 0.5964 0.2557; neighbours 2 P at 1.57 Å
O ×4 at 0.6497 0.9942 0.8592; neighbours 1 P at 1.49 Å, 1 Rh at 2.00 Å
O ×4 at 0.0325 0.5237 0.5295; neighbours 2 P at 1.58 Å
O ×4 at 0.0217 0.5956 0.1249; neighbours 2 P at 1.58 Å
O ×4 at 0.7332 0.9491 0.6925; neighbours 1 P at 1.49 Å, 1 Rh at 2.00 Å
O ×4 at 0.9100 0.9802 0.6144; neighbours 1 P at 1.48 Å, 1 Rh at 2.02 Å
O ×4 at 0.2677 0.6120 0.8085; neighbours 1 P at 1.49 Å, 1 Rh at 2.02 Å
O ×4 at 0.9597 0.7364 0.8516; neighbours 2 P at 1.58 Å
O ×4 at 0.1189 0.9805 0.9448; neighbours 1 P at 1.49 Å, 1 Rh at 1.97 Å
O ×4 at 0.8855 0.6637 0.5725; neighbours 1 P at 1.49 Å, 1 Rh at 2.02 Å
O ×4 at 0.2917 0.9694 0.8630; neighbours 1 P at 1.48 Å, 1 Rh at 2.00 Å
O ×4 at 0.7090 0.6424 0.6477; neighbours 1 P at 1.49 Å, 1 Rh at 2.00 Å
O ×4 at 0.8855 0.5352 0.7298; neighbours 1 P at 1.48 Å, 1 Rh at 2.00 Å
O ×4 at 0.1165 0.8623 0.7728; neighbours 1 P at 1.48 Å, 1 Rh at 2.01 Å
O ×4 at 0.3771 0.8088 0.5550; neighbours 1 P at 1.48 Å, 1 Rh at 2.00 Å
Volume 151.7 Å³ per formula unit, formation energy -2.102 eV/atom